# Crystal structures (computed, ±0.05 eV/atom)

NbRh3
Space group Pm-3m (No. 221), 4 atoms in the conventional cell
Cell: a = 3.849 Å
Nb ×1 at 0.0000 0.0000 0.0000; neighbours 12 Rh at 2.72 Å, 6 Nb at 3.85 Å
Rh ×3 at 0.0000 0.5000 0.5000; neighbours 8 Rh at 2.72 Å, 4 Nb at 2.72 Å
Volume 57.0 Å³ per formula unit, formation energy -0.552 eV/atom
Same arrangement of atoms: TbPt3, CsYb3, ScAl3, ErTl3

Ba6MgIrNb2Cl2O12
Space group P1 (No. 1), 24 atoms in the conventional cell
Cell: a = 5.873 Å, b = 5.875 Å, c = 15.402 Å, α = 94.34 °, β = 90.09 °, γ = 119.83 °
Ba ×1 at 0.2938 0.6056 0.3717; neighbours 3 O at 2.58–2.66 Å, 4 Cl at 3.19–3.66 Å
Ba ×1 at 0.3531 0.7209 0.7831; neighbours 9 O at 2.62–3.16 Å, 1 Cl at 3.13 Å
Ba ×1 at 0.6702 0.3556 0.6389; neighbours 3 O at 2.52–2.54 Å, 4 Cl at 3.15–3.54 Å
Ba ×1 at 0.7006 0.4168 0.9067; neighbours 10 O at 2.68–3.01 Å
Ba ×1 at 0.3882 0.7925 0.0303; neighbours 9 O at 2.59–3.49 Å
Ba ×1 at 0.6037 0.2241 0.2330; neighbours 8 O at 2.54–3.17 Å, 1 Cl at 3.08 Å
Mg ×1 at 0.2005 0.4190 0.1762; neighbours 5 O at 2.00–2.07 Å
Nb ×1 at 0.0270 0.0704 0.8165; neighbours 6 O at 1.88–2.14 Å
Nb ×1 at 0.9282 0.8751 0.1796; neighbours 6 O at 1.96–2.30 Å
Ir ×1 at 0.0230 0.0648 0.0028; neighbours 6 O at 2.07–2.14 Å
Cl ×1 at 0.6480 0.3148 0.4333; neighbours 5 Ba at 3.08–3.66 Å
Cl ×1 at 0.3304 0.6807 0.5794; neighbours 5 Ba at 3.13–3.54 Å
O ×1 at 0.1823 0.9233 0.9066; neighbours 1 Ir at 2.09 Å, 1 Nb at 2.11 Å, 4 Ba at 2.61–2.98 Å
O ×1 at 0.8417 0.7360 0.7547; neighbours 1 Nb at 1.88 Å, 4 Ba at 2.52–3.08 Å
O ×1 at 0.0828 0.6678 0.2291; neighbours 1 Mg at 2.03 Å, 1 Nb at 2.03 Å, 4 Ba at 2.66–3.49 Å
O ×1 at 0.8818 0.2490 0.7611; neighbours 1 Nb at 1.89 Å, 4 Ba at 2.54–3.16 Å
O ×1 at 0.3496 0.2151 0.7604; neighbours 1 Nb at 1.89 Å, 4 Ba at 2.54–2.96 Å
O ×1 at 0.8537 0.1614 0.1075; neighbours 1 Mg at 2.06 Å, 1 Ir at 2.08 Å, 1 Nb at 2.30 Å, 2 Ba at 2.54–2.70 Å
O ×1 at 0.5652 0.6677 0.2287; neighbours 1 Mg at 2.02 Å, 1 Nb at 2.04 Å, 4 Ba at 2.66–3.47 Å
O ×1 at 0.8414 0.7127 0.0598; neighbours 1 Nb at 1.96 Å, 1 Ir at 2.07 Å, 3 Ba at 2.68–3.05 Å
O ×1 at 0.2865 0.1546 0.1080; neighbours 1 Mg at 2.07 Å, 1 Ir at 2.08 Å, 1 Nb at 2.28 Å, 2 Ba at 2.54–2.68 Å
O ×1 at 0.1884 0.3794 0.9200; neighbours 1 Ir at 2.14 Å, 1 Nb at 2.14 Å, 4 Ba at 2.59–2.99 Å
O ×1 at 0.0773 0.1737 0.2707; neighbours 1 Nb at 1.98 Å, 1 Mg at 2.00 Å, 3 Ba at 2.58–3.02 Å
O ×1 at 0.7242 0.9399 0.9070; neighbours 1 Ir at 2.08 Å, 1 Nb at 2.12 Å, 4 Ba at 2.61–3.01 Å
Volume 459.2 Å³ per formula unit, formation energy -2.750 eV/atom

TmAuSn
Space group F-43m (No. 216), 12 atoms in the conventional cell
Cell: a = 6.574 Å
Tm ×4 at 0.5000 0.5000 0.5000; neighbours 4 Au at 2.85 Å, 6 Sn at 3.29 Å, 12 Tm at 4.65 Å
Sn ×4 at 0.5000 0.0000 0.5000; neighbours 4 Au at 2.85 Å, 6 Tm at 3.29 Å
Au ×4 at 0.2500 0.7500 0.2500; neighbours 4 Sn at 2.85 Å, 4 Tm at 2.85 Å
Volume 71.0 Å³ per formula unit, formation energy -0.913 eV/atom
Same arrangement of atoms: SrZrCo, MgLaTl, HoPdBi, ErPtSb

Cu2BrCl
Space group R-3m (No. 166), 12 atoms in the conventional cell
Cell: a = 3.708 Å, c = 18.071 Å
Cu ×6 at 0.6667 0.3333 0.5867; neighbours 3 Cl at 2.58 Å, 3 Br at 2.65 Å
Br ×3 at 0.0000 0.0000 0.5000; neighbours 6 Cu at 2.65 Å
Cl ×3 at 0.3333 0.6667 0.6667; neighbours 6 Cu at 2.58 Å
Volume 71.7 Å³ per formula unit, formation energy -0.490 eV/atom
Same arrangement of atoms: LiGdSe2, LiErSe2, MgNiO2, NdSmO2

LiTaWO7
Space group C2 (No. 5), 40 atoms in the conventional cell
Cell: a = 12.643 Å, b = 7.398 Å, c = 7.367 Å, β = 125.53 °
Li ×4 at 0.7446 0.2316 0.3780; neighbours 4 O at 1.95–2.07 Å
Ta ×2 at 0.0000 0.9769 0.0000; neighbours 6 O at 1.89–2.07 Å
Ta ×2 at 0.5000 0.5216 0.5000; neighbours 6 O at 1.90–2.06 Å
W ×4 at 0.7404 0.7807 0.0129; neighbours 6 O at 1.76–2.17 Å
O ×4 at 0.7167 0.9766 0.4595; neighbours 2 Li at 2.07 Å
O ×4 at 0.6315 0.6898 0.6950; neighbours 1 Ta at 1.90 Å, 1 Li at 1.95 Å, 1 W at 2.02 Å
O ×4 at 0.6231 0.6857 0.0516; neighbours 1 W at 1.81 Å, 1 Ta at 2.07 Å
O ×4 at 0.3125 0.0068 0.0582; neighbours 2 W at 1.76–2.17 Å
O ×4 at 0.6333 0.3124 0.0688; neighbours 1 Ta at 1.89 Å, 1 Li at 1.95 Å, 1 W at 2.02 Å
O ×4 at 0.1281 0.8185 0.6969; neighbours 1 W at 1.81 Å, 1 Ta at 2.06 Å
O ×4 at 0.9333 0.9990 0.6834; neighbours 2 Ta at 1.97 Å
Volume 140.2 Å³ per formula unit, formation energy -2.074 eV/atom

CeBi3
Space group I4/mmm (No. 139), 8 atoms in the conventional cell
Cell: a = 4.654 Å, c = 11.017 Å
Ce ×2 at 0.5000 0.5000 0.5000; neighbours 12 Bi at 3.29–3.61 Å, 4 Ce at 4.65 Å
Bi ×4 at 0.0000 0.5000 0.2500; neighbours 8 Bi at 3.29–3.61 Å, 4 Ce at 3.61 Å
Bi ×2 at 0.0000 0.0000 0.5000; neighbours 4 Ce at 3.29 Å, 8 Bi at 3.61 Å
Volume 119.3 Å³ per formula unit, formation energy -0.619 eV/atom
Same arrangement of atoms: TaAl3, TbBi3, GdBi3, HfAl3


# Crystal structure (±0.03 eV/atom)

Mo2WTe2S4
Space group P3m1 (No. 156), 9 atoms in the conventional cell
Cell: a = 3.259 Å, c = 28.053 Å
Te ×1; neighbours 3 Mo at 2.68 Å, 6 Te at 3.26 Å
Te ×1; neighbours 3 Mo at 2.67 Å, 6 Te at 3.26 Å
Mo ×1; neighbours 6 S at 2.42 Å
Mo ×1; neighbours 6 Te at 2.67 Å, 6 Mo at 3.26 Å
W ×1; neighbours 6 S at 2.43 Å
S ×1; neighbours 3 W at 2.43 Å
S ×1; neighbours 3 Mo at 2.42 Å
S ×1; neighbours 3 Mo at 2.42 Å
S ×1; neighbours 3 W at 2.43 Å
Volume 258.0 Å³ per formula unit, formation energy -0.629 eV/atom